## Median bond lengths in relaxed crystals (computed, from a machine-learned potential)

bond,neighbours,"average length, median (Å)","average length, middle 80% (Å)",crystals,example
P(V)–Se,4,2.21,2.20–2.22,10,Li7PSe6
As(V)–Se,4,2.32,2.32–2.33,4,Rb3AsSe4
Sb(V)–Se,4,2.48,2.47–2.48,4,K3SbSe4

---

bond,neighbours,"average length, median (Å)","average length, middle 80% (Å)",crystals,example
P(V)–Se,4,2.21,2.20–2.22,10,Li7PSe6

---

## P–Se compounds (±3 kJ/mol per atom of the compound)

- P4Se3: Se per P 0.75, formation energy per P -9 kJ/mol, formation energy per Se -12 kJ/mol
- PSe: Se per P 1.00, formation energy per P -17 kJ/mol, formation energy per Se -17 kJ/mol
- P4Se5: Se per P 1.25, formation energy per P -14 kJ/mol, formation energy per Se -11 kJ/mol
- P2Se5: Se per P 2.50, formation energy per P -13 kJ/mol, formation energy per Se -5 kJ/mol

P4Se5 + 5 Se → 2 P2Se5: 5 ± 50 kJ/mol, or 1 per Se

---

## Median bond lengths in relaxed crystals

bond,neighbours,"average length, median (Å)","average length, middle 80% (Å)",crystals,example
P–Se,3,2.26,2.25–2.27,11,CuP4Se3I
P–Se,4,2.20,2.19–2.23,60,Li8PSe6

---

## Mixtures of solids and their lowest-energy products at 0 K

3 P2Se5 + 10 Y → 6 P + 5 Y2Se3   -1248 ± 30 kcal/mol
Lu2O3 + Th: no products of lower energy found
4 GeTe + 4 Cu → 3 Ge + Cu2Te + Cu2GeTe3   -19 ± 11 kcal/mol

---

P2Se5 + 5 Hg -> 2 P + 5 HgSe
Formation energies (kJ/mol): P2Se5 -25.8; Hg 0.0; P 0.0; HgSe -53.2.
ΔE = 2×(0.0) + 5×(-53.2) − 1×(-25.8) − 5×(0.0) ≈ -240 ± 40 kJ/mol

AlBr3 + Fe: no products of lower energy found

4 BaO + 2 Ce -> 3 Ba + BaCe2O4
Formation energies (kJ/mol): BaO -552.8; Ce 0.0; Ba 0.0; BaCe2O4 -2378.9.
ΔE = 3×(0.0) + 1×(-2378.9) − 4×(-552.8) − 2×(0.0) ≈ -168 ± 19 kJ/mol

LuN + CeN: no products of lower energy found

---

## Relaxed crystal structures (±1.2 kcal/mol per atom)

MgPSe3
Space group R-3 (No. 148), 30 atoms in the conventional cell
Cell: a = 6.366 Å, c = 20.045 Å
Mg ×6 at 0.0000 0.0000 0.1676; neighbours 6 Se at 2.73 Å
P ×6 at 0.3333 0.6667 0.1117; neighbours 3 Se at 2.19 Å, 1 P at 2.20 Å
Se ×18 at 0.3302 0.9953 0.0816; neighbours 1 P at 2.19 Å, 2 Mg at 2.73 Å
Volume 117.3 Å³ per formula unit, formation energy -87 kcal/mol

---

CaEuHg2
Space group Fm-3m (No. 225), 16 atoms in the conventional cell
Cell: a = 7.604 Å
Ca ×4 at 0.0000 0.5000 0.0000; neighbours 8 Hg at 3.29 Å, 6 Eu at 3.80 Å
Eu ×4 at 0.0000 0.0000 0.0000; neighbours 8 Hg at 3.29 Å, 6 Ca at 3.80 Å
Hg ×8 at 0.7500 0.7500 0.2500; neighbours 4 Eu at 3.29 Å, 4 Ca at 3.29 Å
Volume 109.9 Å³ per formula unit, formation energy -57 kcal/mol

---

Cu2AsO8
Space group P2_12_12_1 (No. 19), 44 atoms in the conventional cell
Cell: a = 6.107 Å, b = 8.911 Å, c = 12.262 Å
Cu ×4 at 0.5653 0.2506 0.0113; neighbours 4 O at 1.85–2.04 Å
Cu ×4 at 0.8873 0.2602 0.2014; neighbours 4 O at 1.87–2.04 Å
As ×4 at 0.3050 0.0566 0.1871; neighbours 4 O at 1.64–1.91 Å
O ×4 at 0.9288 0.7174 0.1635; neighbours 1 O at 1.32 Å, 1 Cu at 2.04 Å
O ×4 at 0.3085 0.5144 0.1031; neighbours 1 O at 1.21 Å
O ×4 at 0.6892 0.3758 0.2882; neighbours 1 As at 1.64 Å, 1 Cu at 1.91 Å
O ×4 at 0.5386 0.1291 0.1460; neighbours 1 As at 1.65 Å, 1 Cu at 1.98 Å
O ×4 at 0.0771 0.1199 0.1259; neighbours 1 As at 1.68 Å, 2 Cu at 1.94–2.04 Å
O ×4 at 0.3067 0.6067 0.0310; neighbours 1 O at 1.21 Å
O ×4 at 0.8251 0.3329 0.0617; neighbours 3 Cu at 1.85–1.87 Å
O ×4 at 0.2583 0.1454 0.3267; neighbours 1 O at 1.32 Å, 1 As at 1.91 Å
Volume 166.8 Å³ per formula unit, formation energy -142 kcal/mol

---

LiAlSiO4
Space group P6_422 (No. 181), 21 atoms in the conventional cell
Cell: a = 5.226 Å, c = 11.315 Å
Li ×3 at 0.0000 0.0000 0.3333; neighbours 4 O at 2.01 Å
Al ×3 at 0.0000 0.5000 0.8333; neighbours 4 O at 1.73 Å
Si ×3 at 0.5000 0.0000 0.0000; neighbours 4 O at 1.61 Å
O ×12 at 0.2059 0.8064 0.9221; neighbours 1 Si at 1.61 Å, 1 Al at 1.73 Å, 1 Li at 2.01 Å
Volume 89.2 Å³ per formula unit, formation energy -512 kcal/mol

---

Mg5Si6
Space group P1 (No. 1), 22 atoms in the conventional cell
Cell: a = 5.624 Å, b = 5.818 Å, c = 12.331 Å, α = 87.66 °, β = 89.18 °, γ = 87.31 °
Mg ×1 at 0.1968 0.1350 0.0548; neighbours 5 Si at 2.78–3.05 Å, 6 Mg at 3.12–3.28 Å
Mg ×1 at 0.2334 0.6018 0.4517; neighbours 6 Si at 2.71–2.92 Å, 5 Mg at 3.16–3.43 Å
Mg ×1 at 0.4583 0.9740 0.6427; neighbours 6 Si at 2.86–3.09 Å, 5 Mg at 3.02–3.34 Å
Mg ×1 at 0.7154 0.8572 0.4278; neighbours 7 Si at 2.81–3.10 Å, 6 Mg at 2.93–3.39 Å
Mg ×1 at 0.7188 0.8855 0.0722; neighbours 6 Si at 2.80–3.10 Å, 6 Mg at 2.97–3.36 Å
Mg ×1 at 0.5573 0.2565 0.8672; neighbours 5 Si at 2.63–2.99 Å, 6 Mg at 3.03–3.36 Å
Mg ×1 at 0.9638 0.1896 0.6111; neighbours 7 Si at 2.60–3.08 Å, 5 Mg at 3.02–3.43 Å
Mg ×1 at 0.7256 0.3702 0.3755; neighbours 5 Si at 2.69–2.87 Å, 6 Mg at 2.93–3.38 Å
Mg ×1 at 0.6852 0.3823 0.1190; neighbours 5 Si at 2.71–3.06 Å, 6 Mg at 2.97–3.32 Å
Mg ×1 at 0.3564 0.7820 0.8775; neighbours 5 Si at 2.66–3.11 Å, 5 Mg at 3.03–3.26 Å
Si ×1 at 0.8801 0.5427 0.9210; neighbours 3 Si at 2.42–2.51 Å, 4 Mg at 2.63–3.11 Å
Si ×1 at 0.1712 0.6125 0.0615; neighbours 2 Si at 2.41–2.46 Å, 4 Mg at 2.66–3.05 Å
Si ×1 at 0.2494 0.1027 0.4373; neighbours 2 Si at 2.42–2.65 Å, 5 Mg at 2.71–2.93 Å
Si ×1 at 0.5925 0.4706 0.5881; neighbours 2 Si at 2.38–2.42 Å, 6 Mg at 2.60–3.09 Å
Si ×1 at 0.0829 0.2070 0.8310; neighbours 3 Si at 2.48–2.52 Å, 5 Mg at 2.74–2.99 Å
Si ×1 at 0.9909 0.0640 0.2618; neighbours 3 Si at 2.42–2.65 Å, 5 Mg at 2.69–3.06 Å
Si ×1 at 0.4704 0.6944 0.2502; neighbours 2 Si at 2.42–2.47 Å, 5 Mg at 2.71–2.85 Å
Si ×1 at 0.2624 0.5130 0.7095; neighbours 3 Si at 2.38–2.52 Å, 4 Mg at 2.72–3.03 Å
Si ×1 at 0.8202 0.8834 0.8039; neighbours 3 Si at 2.42–2.48 Å, 4 Mg at 2.70–3.04 Å
Si ×1 at 0.0356 0.6508 0.2464; neighbours 3 Si at 2.41–2.47 Å, 5 Mg at 2.78–3.10 Å
Si ×1 at 0.4205 0.1097 0.2562; neighbours 3 Si at 2.42–2.44 Å, 5 Mg at 2.74–3.10 Å
Si ×1 at 0.9131 0.7152 0.6300; neighbours 3 Si at 2.42–2.44 Å, 5 Mg at 2.79–3.08 Å
Volume 201.3 Å³ per formula unit, formation energy 29 kcal/mol

---

SnBr2
Space group P-3m1 (No. 164), 3 atoms in the conventional cell
Cell: a = 4.314 Å, c = 6.171 Å
Sn ×1 at 0.0000 0.0000 0.0000; neighbours 6 Br at 2.98 Å
Br ×2 at 0.6667 0.3333 0.7345; neighbours 3 Sn at 2.98 Å
Volume 99.5 Å³ per formula unit, formation energy -54 kcal/mol

---

Mo8P6O49
Space group P-1 (No. 2), 63 atoms in the conventional cell
Cell: a = 8.681 Å, b = 10.075 Å, c = 12.555 Å, α = 85.27 °, β = 83.22 °, γ = 66.94 °
Mo ×2 at 0.6663 0.4113 0.8127; neighbours 5 O at 1.65–1.94 Å
Mo ×2 at 0.3714 0.9025 0.7385; neighbours 5 O at 1.66–2.02 Å
Mo ×2 at 0.7356 0.8220 0.4876; neighbours 5 O at 1.68–2.16 Å
Mo ×2 at 0.8468 0.6093 0.0602; neighbours 6 O at 1.67–2.12 Å
P ×2 at 0.7947 0.6774 0.7170; neighbours 4 O at 1.45–1.62 Å
P ×2 at 0.4754 0.7046 0.9506; neighbours 4 O at 1.50–1.55 Å
P ×2 at 0.0590 0.2073 0.7526; neighbours 4 O at 1.50–1.56 Å
O ×2 at 0.5540 0.3836 0.7265; neighbours 1 Mo at 1.65 Å
O ×2 at 0.7573 0.5316 0.7358; neighbours 1 P at 1.62 Å, 1 Mo at 1.85 Å
O ×2 at 0.4932 0.5788 0.8802; neighbours 1 P at 1.55 Å, 1 Mo at 1.94 Å
O ×2 at 0.8682 0.2477 0.7862; neighbours 1 P at 1.56 Å, 1 Mo at 1.89 Å
O ×2 at 0.9146 0.4655 0.9487; neighbours 2 Mo at 1.90–1.97 Å
O ×2 at 0.6109 0.7929 0.7317; neighbours 1 P at 1.56 Å, 1 Mo at 1.93 Å
O ×2 at 0.3054 0.7972 0.6780; neighbours 1 Mo at 1.66 Å
O ×2 at 0.3787 0.0379 0.6451; neighbours 2 Mo at 1.74–2.16 Å
O ×2 at 0.3701 0.8462 0.8958; neighbours 1 P at 1.52 Å, 1 Mo at 2.01 Å
O ×2 at 0.5903 0.0489 0.8472; neighbours 1 O at 1.21 Å
O ×2 at 0.7012 0.9693 0.5553; neighbours 1 Mo at 1.68 Å
O ×2 at 0.5572 0.7910 0.5014; neighbours 1 Mo at 1.68 Å
O ×2 at 0.8522 0.6763 0.5948; neighbours 1 P at 1.56 Å, 1 Mo at 1.96 Å
O ×2 at 0.7562 0.8131 0.0557; neighbours 1 Mo at 1.89 Å
O ×2 at 0.6492 0.6939 0.9640; neighbours 1 P at 1.50 Å, 1 Mo at 2.07 Å
O ×2 at 0.7486 0.5292 0.1487; neighbours 1 Mo at 1.67 Å
O ×2 at 0.1158 0.3121 0.7973; neighbours 1 P at 1.50 Å, 1 Mo at 2.12 Å
O ×2 at 0.1455 0.0499 0.7911; neighbours 1 P at 1.53 Å, 1 Mo at 2.02 Å
O ×2 at 0.0773 0.2243 0.6290; neighbours 1 P at 1.54 Å, 1 Mo at 1.99 Å
O ×2 at 0.9114 0.6860 0.7872; neighbours 1 P at 1.45 Å
O ×2 at 0.3753 0.6909 0.0579; neighbours 1 P at 1.54 Å, 1 Mo at 1.93 Å
O ×2 at 0.2368 0.5084 0.5916; neighbours 1 O at 1.21 Å
O ×2 at 0.7399 0.0095 0.8229; neighbours 1 O at 1.21 Å
O ×2 at 0.2695 0.5732 0.5127; neighbours 1 O at 1.21 Å
O ×1 at 0.0000 0.0000 0.0000
Volume 1002.5 Å³ per formula unit, formation energy -2355 kcal/mol

---

CaB2H8
Space group P4_2/m (No. 84), 22 atoms in the conventional cell
Cell: a = 6.652 Å, c = 4.359 Å
Ca ×2 at 0.5000 0.0000 0.0000; neighbours 14 H at 2.26–2.91 Å, 6 B at 2.82–2.89 Å
B ×4 at 0.2192 0.3177 0.0000; neighbours 4 H at 1.21 Å, 3 Ca at 2.82–2.89 Å
H ×4 at 0.4012 0.3253 0.0000; neighbours 1 B at 1.21 Å, 1 Ca at 2.26 Å
H ×8 at 0.1575 0.2292 0.2272; neighbours 1 B at 1.22 Å, 2 Ca at 2.40–2.91 Å
H ×4 at 0.1678 0.4928 0.0000; neighbours 1 B at 1.21 Å, 2 Ca at 2.45 Å
Volume 96.4 Å³ per formula unit, formation energy -96 kcal/mol

---

## Median bond lengths in relaxed crystals

- Si–Se: neighbours 6, average length, median 2.53 Å, average length, middle 80% 2.52–2.54 Å, crystals 6, example Nd12Si5Se28
- Ge–Se: neighbours 6, average length, median 2.79 Å, average length, middle 80% 2.75–2.81 Å, crystals 6, example Sm6Ge3Se14
- Sn–Se: neighbours 6, average length, median 2.83 Å, average length, middle 80% 2.69–2.99 Å, crystals 21, example PbSnSe2
- Pb–Se: neighbours 6, average length, median 3.05 Å, average length, middle 80% 3.01–3.31 Å, crystals 25, example Pb4SnSe5

---

## Mixtures of solids and their lowest-energy products at 0 K

SiSe2 + ZnSe: no products of lower energy found
MoS2 + TiS2: no products of lower energy found
Ac2O3 + 2 Lu ⟶ 2 Ac + Lu2O3   -152 ± 13 kJ/mol
ScBr3 + Pa: no products of lower energy found

---

## Numbers of Se neighbours of Si, 116 sites with Se alone

| neighbours | share |
| --- | --- |
| 4 | 93% |
| 6 | 7% |